Crystal structures (calculated, from a machine-learned potential, ±1.2 kcal/mol per atom)

BaCaTbBiO6
Space group F-43m (No. 216), 40 atoms in the conventional cell
Cell: a = 8.508 Å
Ba ×4 at 0.5000 0.5000 0.0000
Ca ×4 at 0.5000 0.5000 0.5000
Tb ×4 at 0.2500 0.7500 0.2500
Bi ×4 at 0.2500 0.2500 0.2500
O ×24 at 0.4916 0.2500 0.2500
Volume 154.0 Å³ per formula unit, formation energy -590 kcal/mol
Same arrangement of atoms: NaPrGaHfO6, CaEuDyVO6, KCaCeMnO6, BaSrNdVO6

---

SiO2
Space group Cmmm (No. 65), 108 atoms in the conventional cell
Cell: a = 14.291 Å, b = 18.771 Å, c = 7.476 Å
Si ×16 at 0.3021 0.9178 0.2081
Si ×8 at 0.0000 0.3510 0.2074
Si ×4 at 0.0000 0.7694 0.5000
Si ×8 at 0.7981 0.8271 0.5000
O ×16 at 0.0908 0.6018 0.2528
O ×8 at 0.2848 0.0000 0.2571
O ×16 at 0.7673 0.1305 0.6767
O ×8 at 0.7188 0.0962 0.0000
O ×8 at 0.0000 0.7204 0.3240
O ×4 at 0.0000 0.3285 0.0000
O ×8 at 0.9096 0.1804 0.5000
O ×4 at 0.7500 0.7500 0.5000
Volume 55.7 Å³ per formula unit, formation energy -218 kcal/mol

---

CuSm2O4
Space group I4/mmm (No. 139), 14 atoms in the conventional cell
Cell: a = 3.893 Å, c = 11.803 Å
Sm ×4 at 0.0000 0.0000 0.6479
Cu ×2 at 0.5000 0.5000 0.5000
O ×4 at 0.5000 0.0000 0.7500
O ×4 at 0.5000 0.0000 0.5000
Volume 89.4 Å³ per formula unit, formation energy -477 kcal/mol
Same arrangement of atoms: CuY2O4, CuGd2O4, CuTm2O4, CuHo2O4

---

La2Ta3Se2O8
Space group Pnnm (No. 58), 60 atoms in the conventional cell
Cell: a = 9.915 Å, b = 11.911 Å, c = 7.657 Å
La ×4 at 0.2273 0.3500 0.0000
La ×4 at 0.7075 0.1580 0.0000
Ta ×8 at 0.3642 0.0822 0.2499
Ta ×4 at 0.0000 0.0000 0.2148
Se ×4 at 0.0184 0.1627 0.0000
Se ×4 at 0.5250 0.3632 0.0000
O ×4 at 0.3668 0.0525 0.0000
O ×8 at 0.2888 0.2227 0.2481
O ×4 at 0.1496 0.5504 0.0000
O ×8 at 0.3026 0.4763 0.2649
O ×8 at 0.0567 0.3983 0.2445
Volume 226.1 Å³ per formula unit, formation energy -1054 kcal/mol

---

RbTaO3
Space group R3m (No. 160), 15 atoms in the conventional cell
Cell: a = 5.700 Å, c = 7.001 Å
Rb ×3 at 0.6667 0.3333 0.3566
Ta ×3 at 0.6667 0.3333 0.8447
O ×9 at 0.3362 0.1681 0.7004
Volume 65.7 Å³ per formula unit, formation energy -329 kcal/mol
Same arrangement of atoms: RbPdO3, NaCrO3, NaNiO3, LaWN3

---

LiZnB3H12
Space group P2_1/c (No. 14), 136 atoms in the conventional cell
Cell: a = 11.876 Å, b = 12.935 Å, c = 8.539 Å, β = 107.54 °
Li ×4 at 0.1292 0.8211 0.4708
Li ×4 at 0.7431 0.9936 0.2290
Zn ×4 at 0.8393 0.8998 0.7893
Zn ×4 at 0.4855 0.7622 0.6859
B ×4 at 0.5810 0.6207 0.6705
B ×4 at 0.3032 0.7822 0.7042
B ×4 at 0.8229 0.9789 0.0133
B ×4 at 0.8245 0.0052 0.5354
B ×4 at 0.6049 0.8914 0.6787
B ×4 at 0.9662 0.7651 0.8464
H ×4 at 0.5593 0.5299 0.6706
H ×4 at 0.6761 0.6442 0.6578
H ×4 at 0.5035 0.6575 0.5494
H ×4 at 0.5751 0.6551 0.8037
H ×4 at 0.2195 0.7275 0.6401
H ×4 at 0.3763 0.7235 0.7958
H ×4 at 0.3374 0.8211 0.5933
H ×4 at 0.2843 0.6494 0.2884
H ×4 at 0.8722 0.0201 0.9205
H ×4 at 0.7929 0.8880 0.9786
H ×4 at 0.8940 0.9763 0.1490
H ×4 at 0.7338 0.0277 0.0011
H ×4 at 0.7990 0.0713 0.6201
H ×4 at 0.7353 0.9670 0.4474
H ×4 at 0.8897 0.0381 0.4603
H ×4 at 0.8881 0.9364 0.6195
H ×4 at 0.6051 0.9834 0.6861
H ×4 at 0.5308 0.8637 0.5501
H ×4 at 0.6954 0.8481 0.6709
H ×4 at 0.5852 0.8589 0.8062
H ×4 at 0.9950 0.8540 0.8951
H ×4 at 0.8651 0.7560 0.7529
H ×4 at 0.0318 0.7392 0.7688
H ×4 at 0.9722 0.7132 0.9667
Volume 156.4 Å³ per formula unit, formation energy -60 kcal/mol